Crystal structures (calculated, machine-learned potential, ±0.03 eV/atom)

Sr2MgMoO6
Space group I4/m (No. 87), 20 atoms in the conventional cell
Cell: a = 5.530 Å, c = 7.924 Å
Sr ×4 at 0.0000 0.5000 0.7500; neighbours 12 O at 2.60–2.98 Å
Mg ×2 at 0.5000 0.5000 0.0000; neighbours 6 O at 2.04 Å
Mo ×2 at 0.5000 0.5000 0.5000; neighbours 6 O at 1.90 Å
O ×4 at 0.5000 0.5000 0.7411; neighbours 1 Mo at 1.91 Å, 1 Mg at 2.05 Å, 4 Sr at 2.77 Å
O ×8 at 0.2757 0.7939 0.0000; neighbours 1 Mo at 1.90 Å, 1 Mg at 2.04 Å, 4 Sr at 2.60–2.98 Å
Volume 121.2 Å³ per formula unit, formation energy -2.914 eV/atom
Same arrangement of atoms: Sr2MgOsO6, Sr2FeWO6, Sr2MgReO6, Ba2YTaO6

---

Sr2MgTiMoO6
Space group P1 (No. 1), 11 atoms in the conventional cell
Cell: a = 5.426 Å, b = 5.638 Å, c = 5.643 Å, α = 62.07 °, β = 71.76 °, γ = 72.03 °
Sr ×1 at 0.3175 0.1906 0.2029; neighbours 10 O at 2.53–3.20 Å
Sr ×1 at 0.5971 0.7976 0.7975; neighbours 10 O at 2.35–3.24 Å
Mg ×1 at 0.0426 0.5618 0.5622; neighbours 5 O at 1.94–2.17 Å
Ti ×1 at 0.5999 0.4383 0.4379; neighbours 5 O at 1.82–2.12 Å
Mo ×1 at 0.9856 0.9914 0.9903; neighbours 6 O at 2.07–2.30 Å
O ×1 at 0.0864 0.7642 0.7568; neighbours 1 Mg at 2.02 Å, 1 Mo at 2.09 Å, 4 Sr at 2.55–3.20 Å
O ×1 at 0.8270 0.2473 0.2446; neighbours 1 Ti at 1.82 Å, 1 Mo at 2.30 Å, 4 Sr at 2.53–3.13 Å
O ×1 at 0.7291 0.3279 0.7762; neighbours 1 Ti at 1.99 Å, 1 Mo at 2.07 Å, 1 Mg at 2.17 Å, 3 Sr at 2.57–3.22 Å
O ×1 at 0.2928 0.6862 0.2176; neighbours 1 Mg at 1.94 Å, 1 Ti at 2.12 Å, 1 Mo at 2.21 Å, 3 Sr at 2.35–2.85 Å
O ×1 at 0.7292 0.7765 0.3300; neighbours 1 Ti at 1.99 Å, 1 Mo at 2.07 Å, 1 Mg at 2.17 Å, 3 Sr at 2.56–3.24 Å
O ×1 at 0.2929 0.2182 0.6837; neighbours 1 Mg at 1.94 Å, 1 Ti at 2.11 Å, 1 Mo at 2.20 Å, 3 Sr at 2.36–2.90 Å
Volume 142.1 Å³ per formula unit, formation energy -2.569 eV/atom

Crystal structure (±0.03 eV per atom)

Sr10Mg5MoW4O30
Space group P-1 (No. 2), 50 atoms in the conventional cell
Cell: a = 5.540 Å, b = 5.576 Å, c = 22.915 Å, α = 89.48 °, β = 83.06 °, γ = 60.22 °
Sr ×2 at 0.4996 0.2501 0.7501; neighbours 12 O at 2.60–2.99 Å
Sr ×2 at 0.2998 0.8501 0.5500; neighbours 12 O at 2.60–2.99 Å
Sr ×2 at 0.0999 0.4500 0.3499; neighbours 12 O at 2.60–2.99 Å
Sr ×2 at 0.9002 0.0498 0.1493; neighbours 12 O at 2.60–3.00 Å
Sr ×2 at 0.6997 0.6501 0.9506; neighbours 12 O at 2.60–2.99 Å
Mg ×2 at 0.4004 0.3001 0.8998; neighbours 6 O at 2.04–2.06 Å
Mg ×2 at 0.1998 0.9001 0.7002; neighbours 6 O at 2.05 Å
Mg ×1 at 0.0000 0.5000 0.5000; neighbours 6 O at 2.05 Å
Mo ×1 at 0.0000 0.0000 0.0000; neighbours 6 O at 1.90 Å
W ×2 at 0.7997 0.6002 0.8002; neighbours 6 O at 1.91 Å
W ×2 at 0.5999 0.2000 0.6001; neighbours 6 O at 1.91 Å
O ×2 at 0.9941 0.2628 0.7518; neighbours 1 W at 1.91 Å, 1 Mg at 2.05 Å, 4 Sr at 2.76–2.79 Å
O ×2 at 0.7940 0.8626 0.5516; neighbours 1 W at 1.92 Å, 1 Mg at 2.05 Å, 4 Sr at 2.76–2.78 Å
O ×2 at 0.5943 0.4626 0.3515; neighbours 1 W at 1.92 Å, 1 Mg at 2.05 Å, 4 Sr at 2.76–2.78 Å
O ×2 at 0.3949 0.0622 0.1514; neighbours 1 W at 1.92 Å, 1 Mg at 2.05 Å, 4 Sr at 2.76–2.78 Å
O ×2 at 0.1956 0.6630 0.9518; neighbours 1 Mo at 1.91 Å, 1 Mg at 2.06 Å, 4 Sr at 2.75–2.79 Å
O ×2 at 0.4499 0.0329 0.6552; neighbours 1 W at 1.91 Å, 1 Mg at 2.05 Å, 4 Sr at 2.60–2.99 Å
O ×2 at 0.2500 0.6330 0.4551; neighbours 1 W at 1.91 Å, 1 Mg at 2.05 Å, 4 Sr at 2.60–2.99 Å
O ×2 at 0.0505 0.2327 0.2550; neighbours 1 W at 1.91 Å, 1 Mg at 2.05 Å, 4 Sr at 2.60–3.00 Å
O ×2 at 0.8497 0.8326 0.0546; neighbours 1 Mo at 1.91 Å, 1 Mg at 2.05 Å, 4 Sr at 2.60–2.99 Å
O ×2 at 0.6504 0.4328 0.8554; neighbours 1 W at 1.91 Å, 1 Mg at 2.04 Å, 4 Sr at 2.60–3.00 Å
O ×2 at 0.9173 0.0769 0.6413; neighbours 1 W at 1.91 Å, 1 Mg at 2.05 Å, 4 Sr at 2.60–2.99 Å
O ×2 at 0.7175 0.6768 0.4412; neighbours 1 W at 1.91 Å, 1 Mg at 2.05 Å, 4 Sr at 2.60–2.99 Å
O ×2 at 0.5178 0.2770 0.2410; neighbours 1 W at 1.91 Å, 1 Mg at 2.05 Å, 4 Sr at 2.60–2.99 Å
O ×2 at 0.3152 0.8780 0.0415; neighbours 1 Mo at 1.90 Å, 1 Mg at 2.05 Å, 4 Sr at 2.60–2.99 Å
O ×2 at 0.1172 0.4775 0.8415; neighbours 1 W at 1.91 Å, 1 Mg at 2.04 Å, 4 Sr at 2.60–2.99 Å
Volume 608.8 Å³ per formula unit, formation energy -151.13 eV per formula unit